## Crystal structure (calculated, from a machine-learned potential, ±1.2 kcal/mol per atom)

### InP3
Space group R-3m (No. 166), 24 atoms in the conventional cell
Cell: a = 7.425 Å, c = 9.843 Å
In ×6; neighbours 6 P at 2.62–2.89 Å
P ×18; neighbours 2 P at 2.20 Å, 2 In at 2.62–2.89 Å
Volume 78.3 Å³ per formula unit, formation energy -12 kcal/mol